## Relaxed crystal structure (computed, machine-learned potential, ±0.03 eV per atom)

Fe5O3F7
Space group P1 (No. 1), 30 atoms in the conventional cell
Cell: a = 4.669 Å, b = 4.674 Å, c = 15.385 Å, α = 89.95 °, β = 89.96 °, γ = 88.14 °
Fe ×1 at 0.9927 0.0033 0.0002; neighbours 2 O at 1.92–1.94 Å, 4 F at 2.03–2.08 Å
Fe ×1 at 0.0324 0.9641 0.7999; neighbours 1 O at 1.92 Å, 5 F at 2.05–2.08 Å
Fe ×1 at 0.9775 0.0216 0.5991; neighbours 1 O at 1.92 Å, 5 F at 2.05–2.11 Å
Fe ×1 at 0.9647 0.0135 0.3931; neighbours 2 O at 1.87 Å, 4 F at 2.03–2.09 Å
Fe ×1 at 0.9970 0.9925 0.2046; neighbours 1 O at 1.98 Å, 5 F at 2.02–2.12 Å
Fe ×1 at 0.4841 0.5121 0.9054; neighbours 3 O at 1.92–1.99 Å, 3 F at 2.01–2.23 Å
Fe ×1 at 0.5180 0.4738 0.5023; neighbours 2 O at 1.85–1.89 Å, 4 F at 2.01–2.14 Å
Fe ×1 at 0.5050 0.4924 0.7030; neighbours 2 O at 1.88–1.93 Å, 4 F at 1.98–2.13 Å
Fe ×1 at 0.5366 0.5219 0.3053; neighbours 2 O at 1.85–1.90 Å, 4 F at 2.04–2.11 Å
Fe ×1 at 0.4978 0.4970 0.0867; neighbours 2 O at 1.88 Å, 4 F at 2.02–2.12 Å
O ×1 at 0.8012 0.8082 0.3028; neighbours 3 Fe at 1.85–1.98 Å
O ×1 at 0.6972 0.2983 0.9984; neighbours 3 Fe at 1.88–1.99 Å
O ×1 at 0.6799 0.3159 0.6017; neighbours 3 Fe at 1.85–1.93 Å
O ×1 at 0.6909 0.3139 0.4017; neighbours 3 Fe at 1.87–1.90 Å
O ×1 at 0.2908 0.7035 0.0007; neighbours 3 Fe at 1.89–1.94 Å
O ×1 at 0.3278 0.6687 0.7998; neighbours 3 Fe at 1.88–1.92 Å
F ×1 at 0.8014 0.7910 0.9017; neighbours 3 Fe at 2.01–2.08 Å
F ×1 at 0.8000 0.7872 0.6990; neighbours 3 Fe at 1.98–2.08 Å
F ×1 at 0.7893 0.8056 0.4950; neighbours 3 Fe at 2.03–2.10 Å
F ×1 at 0.7931 0.7981 0.1014; neighbours 3 Fe at 2.02–2.08 Å
F ×1 at 0.7173 0.2795 0.7993; neighbours 3 Fe at 2.03–2.23 Å
F ×1 at 0.6927 0.3137 0.1976; neighbours 3 Fe at 2.04–2.10 Å
F ×1 at 0.2909 0.7049 0.5978; neighbours 3 Fe at 2.05–2.13 Å
F ×1 at 0.2948 0.7140 0.4038; neighbours 3 Fe at 2.05–2.14 Å
F ×1 at 0.3143 0.6883 0.1994; neighbours 3 Fe at 2.02–2.12 Å
F ×1 at 0.2056 0.1943 0.9017; neighbours 3 Fe at 2.01–2.08 Å
F ×1 at 0.1905 0.2056 0.4931; neighbours 3 Fe at 2.01–2.11 Å
F ×1 at 0.2098 0.1974 0.6991; neighbours 3 Fe at 1.98–2.08 Å
F ×1 at 0.1974 0.1998 0.1034; neighbours 3 Fe at 2.02–2.08 Å
F ×1 at 0.2094 0.2200 0.3031; neighbours 3 Fe at 2.05–2.12 Å
Volume 167.8 Å³ per formula unit, formation energy -33.14 eV per formula unit